Crystal structures (calculated, from a machine-learned potential, ±0.05 eV/atom)

ErFe4Al8
Space group I4/mmm (No. 139), 26 atoms in the conventional cell
Cell: a = 8.678 Å, c = 5.010 Å
Er ×2 at 0.5000 0.5000 0.5000
Al ×8 at 0.5000 0.1599 0.5000
Al ×8 at 0.5000 0.7208 0.0000
Fe ×8 at 0.7500 0.7500 0.7500
Volume 188.6 Å³ per formula unit, formation energy −0.392 eV/atom

BaSrSn
Space group F-43m (No. 216), 12 atoms in the conventional cell
Cell: a = 7.812 Å
Ba ×4 at 0.0000 0.0000 0.0000
Sr ×4 at 0.2500 0.7500 0.7500
Sn ×4 at 0.0000 0.5000 0.0000
Volume 119.2 Å³ per formula unit, formation energy −0.279 eV/atom

---

Crystal structure (±3 kJ/mol per atom)

### AgZnF5
Space group P1 (No. 1), 14 atoms in the conventional cell
Cell: a = 4.759 Å, b = 5.291 Å, c = 7.499 Å, α = 99.30 °, β = 106.59 °, γ = 98.33 °
Zn ×1 at 0.7163 0.5238 0.1536
Zn ×1 at 0.1459 0.5057 0.7192
Ag ×1 at 0.0092 0.0352 0.0111
Ag ×1 at 0.5138 0.9924 0.5097
F ×1 at 0.9251 0.3008 0.8683
F ×1 at 0.0834 0.7728 0.1599
F ×1 at 0.3047 0.1784 0.6482
F ×1 at 0.9191 0.7904 0.7729
F ×1 at 0.4850 0.6518 0.9408
F ×1 at 0.2842 0.6759 0.5272
F ×1 at 0.5340 0.1763 0.0774
F ×1 at 0.7519 0.3106 0.5005
F ×1 at 0.1052 0.2900 0.2373
F ×1 at 0.7222 0.7959 0.3739
Volume 87.5 Å³ per formula unit, formation energy −1085 kJ/mol